Relaxed crystal structures (calculated, ±5 kJ/mol per atom)

### LiWSbO6
Space group Pbcn (No. 60), 36 atoms in the conventional cell
Cell: a = 4.635 Å, b = 17.327 Å, c = 4.974 Å
Li ×4 at 0.0000 0.9471 0.7500
Sb ×4 at 0.0000 0.2819 0.7500
W ×4 at 0.5000 0.8984 0.2500
O ×8 at 0.2907 0.8646 0.5609
O ×8 at 0.7423 0.2065 0.9210
O ×8 at 0.7539 0.9588 0.3955
Volume 99.9 Å³ per formula unit, formation energy -1800 kJ/mol

---

### Dy3In
Space group Pm-3m (No. 221), 4 atoms in the conventional cell
Cell: a = 4.774 Å
Dy ×3 at 0.0000 0.0000 0.5000
In ×1 at 0.5000 0.5000 0.5000
Volume 108.8 Å³ per formula unit, formation energy -140 kJ/mol

---

### ZnW2O4
Space group Cm (No. 8), 112 atoms in the conventional cell
Cell: a = 10.895 Å, b = 5.864 Å, c = 20.990 Å, β = 102.73 °
Zn ×2 at 0.8574 0.5000 0.9708
Zn ×2 at 0.7715 0.0000 0.8712
Zn ×2 at 0.8154 0.0000 0.7289
Zn ×2 at 0.6823 0.5000 0.5919
Zn ×2 at 0.2416 0.5000 0.3608
Zn ×2 at 0.3339 0.5000 0.5174
Zn ×2 at 0.2698 0.0000 0.1225
Zn ×2 at 0.4976 0.0000 0.2481
W ×4 at 0.5410 0.7166 0.8779
W ×2 at 0.5253 0.0000 0.7493
W ×2 at 0.2626 0.0000 0.4294
W ×4 at 0.4865 0.2164 0.6448
W ×2 at 0.7532 0.5000 0.7606
W ×2 at 0.2901 0.5000 0.1670
W ×4 at 0.4867 0.7832 0.3899
W ×2 at 0.5882 0.0000 0.5087
W ×4 at 0.5064 0.7131 0.1176
W ×2 at 0.2011 0.0000 0.3179
W ×2 at 0.5282 0.5000 0.9773
W ×2 at 0.2318 0.5000 0.0549
O ×4 at 0.9009 0.7734 0.9287
O ×2 at 0.4134 0.5000 0.8222
O ×2 at 0.6764 0.5000 0.9316
O ×2 at 0.4371 0.0000 0.8280
O ×4 at 0.3712 0.7949 0.7132
O ×4 at 0.6534 0.7574 0.8054
O ×2 at 0.3539 0.0000 0.5934
O ×2 at 0.6385 0.0000 0.9229
O ×2 at 0.6368 0.0000 0.6822
O ×4 at 0.3516 0.2839 0.4454
O ×2 at 0.3829 0.5000 0.6111
O ×4 at 0.5650 0.2453 0.5639
O ×2 at 0.3999 0.5000 0.3388
O ×2 at 0.6067 0.5000 0.6779
O ×2 at 0.5922 0.5000 0.4480
O ×2 at 0.3792 0.0000 0.3124
O ×4 at 0.3891 0.7746 0.1847
O ×4 at 0.5981 0.7714 0.3142
O ×2 at 0.4033 0.0000 0.0675
O ×2 at 0.6344 0.0000 0.4246
O ×2 at 0.1068 0.5000 0.1782
O ×2 at 0.4073 0.5000 0.0426
O ×4 at 0.1223 0.7717 0.0481
O ×2 at 0.1365 0.0000 0.1744
Volume 81.8 Å³ per formula unit, formation energy -993 kJ/mol

---

### LiSrCrTi4O11
Space group P2_1/c (No. 14), 72 atoms in the conventional cell
Cell: a = 5.733 Å, b = 13.746 Å, c = 11.369 Å, β = 119.95 °
Sr ×4 at 0.6473 0.9051 0.8956
Li ×4 at 0.6716 0.4605 0.9217
Ti ×4 at 0.6616 0.3278 0.1597
Ti ×4 at 0.1400 0.1664 0.3894
Ti ×4 at 0.6897 0.1680 0.9302
Ti ×4 at 0.9702 0.9974 0.2267
Cr ×4 at 0.8352 0.8288 0.3347
O ×4 at 0.5011 0.7559 0.9990
O ×4 at 0.0026 0.2574 0.5015
O ×4 at 0.1843 0.5856 0.6746
O ×4 at 0.3305 0.0859 0.8285
O ×4 at 0.7121 0.5863 0.1841
O ×4 at 0.8421 0.0851 0.3162
O ×4 at 0.4897 0.7398 0.7447
O ×4 at 0.0094 0.7551 0.2550
O ×4 at 0.1880 0.5655 0.4400
O ×4 at 0.1493 0.9133 0.3958
O ×4 at 0.6773 0.6022 0.9298
Volume 194.0 Å³ per formula unit, formation energy -5471 kJ/mol

---

### SrMn2H4Si2O10
Space group P2_1/m (No. 11), 38 atoms in the conventional cell
Cell: a = 5.365 Å, b = 13.373 Å, c = 5.598 Å, β = 112.08 °
Sr ×2 at 0.2023 0.7500 0.8241
Mn ×2 at 0.0000 0.5000 0.5000
Mn ×2 at 0.5000 0.5000 0.0000
Si ×4 at 0.5182 0.6320 0.4692
H ×4 at 0.8287 0.6901 0.1293
H ×4 at 0.0051 0.5583 0.0778
O ×2 at 0.4416 0.7500 0.4790
O ×4 at 0.8700 0.5550 0.1536
O ×4 at 0.8409 0.6161 0.5899
O ×4 at 0.6156 0.3946 0.8392
O ×4 at 0.3714 0.5792 0.6407
O ×2 at 0.7962 0.7500 0.0228
Volume 186.1 Å³ per formula unit, formation energy -4220 kJ/mol

---

### Ho2Fe5Co12
Space group P6_3/mmc (No. 194), 38 atoms in the conventional cell
Cell: a = 8.337 Å, c = 8.097 Å
Ho ×2 at 0.0000 0.0000 0.2500
Ho ×2 at 0.3333 0.6667 0.7500
Fe ×4 at 0.3333 0.6667 0.3929
Fe ×6 at 0.5000 0.5000 0.5000
Co ×12 at 0.3268 0.3720 0.2500
Co ×12 at 0.1643 0.8357 0.5179
Volume 243.7 Å³ per formula unit, formation energy -178 kJ/mol